TlSr2Cu2YO7 polymorphs (calculated, machine-learned potential, ±8 kJ/mol)

1) P4/mmm, 170.2 Å³ per formula unit, energy above the lowest 9.2 kJ/mol; a = 3.777 Å, c = 11.929 Å
   Sr (0.500, 0.500, 0.792): 9 O at 2.48–2.78 Å
   Y (0.500, 0.500, 0.500): 8 O at 2.37 Å
   Tl (0.000, 0.000, 0.000): 6 O at 2.04–2.67 Å
   Cu (0.000, 0.000, 0.637): 5 O at 1.90–2.29 Å
   O (0.500, 0.000, 0.621): 2 Cu at 1.90 Å, 2 Y at 2.37 Å, 2 Sr at 2.78 Å
   O (0.000, 0.000, 0.829): 1 Tl at 2.04 Å, 1 Cu at 2.29 Å, 4 Sr at 2.71 Å
   O (0.500, 0.500, 0.000): 2 Sr at 2.48 Å, 4 Tl at 2.67 Å

2) Pmm2, 171.3 Å³ per formula unit, energy above the lowest 0.0 kJ/mol; a = 3.782 Å, b = 11.920 Å, c = 3.799 Å
   Sr (0.000, 0.791, 0.510): 9 O at 2.51–2.79 Å
   Y (0.000, 0.500, 0.508): 8 O at 2.38 Å
   Tl (0.500, 0.000, 0.073): 6 O at 2.07–3.08 Å
   Cu (0.500, 0.637, 0.008): 5 O at 1.90–2.28 Å
   O (0.000, 0.620, 0.008): 2 Cu at 1.90 Å, 2 Y at 2.38 Å, 2 Sr at 2.78 Å
   O (0.500, 0.621, 0.508): 2 Cu at 1.91 Å, 2 Y at 2.38 Å, 2 Sr at 2.77 Å
   O (0.000, 0.000, 0.433): 4 Tl at 2.33–3.08 Å, 2 Sr at 2.51 Å
   O (0.500, 0.828, 0.988): 1 Tl at 2.07 Å, 1 Cu at 2.28 Å, 4 Sr at 2.66–2.78 Å


TlBa2Co2YO7 polymorphs (±2 kcal/mol)

a) Pmc2_1, 187.6 Å³ per formula unit, relative energy 0.0 kcal/mol
   Ba: 9 O at 2.60–2.92 Å
   Y: 8 O at 2.41–2.43 Å
   Tl: 4 O at 2.11–2.24 Å
   Co: 5 O at 1.98–2.29 Å
   O: 2 Tl at 2.24 Å, 2 Ba at 2.60 Å
   O: 1 Tl at 2.11 Å, 1 Co at 2.29 Å, 4 Ba at 2.73–2.92 Å
   O: 2 Co at 1.98 Å, 2 Y at 2.43 Å, 2 Ba at 2.88 Å
   O: 2 Co at 1.99 Å, 2 Y at 2.41 Å, 2 Ba at 2.87 Å
b) Pmm2, 186.8 Å³ per formula unit, relative energy 1.6 kcal/mol
   Ba: 9 O at 2.60–2.90 Å
   Y: 8 O at 2.41–2.43 Å
   Tl: 4 O at 2.12–2.29 Å
   Co: 5 O at 1.97–2.29 Å
   O: 2 Tl at 2.29 Å, 2 Ba at 2.60 Å
   O: 1 Tl at 2.12 Å, 1 Co at 2.29 Å, 4 Ba at 2.75–2.87 Å
   O: 2 Co at 1.97 Å, 2 Y at 2.42 Å, 2 Ba at 2.89 Å
   O: 2 Co at 1.99 Å, 2 Y at 2.41 Å, 2 Ba at 2.87 Å
c) Ima2, 187.6 Å³ per formula unit, relative energy 0.0 kcal/mol
   Ba: 9 O at 2.60–2.92 Å
   Y: 8 O at 2.41–2.43 Å
   Tl: 4 O at 2.11–2.24 Å
   Co: 5 O at 1.98–2.29 Å
   O: 2 Tl at 2.24 Å, 2 Ba at 2.60 Å
   O: 1 Tl at 2.11 Å, 1 Co at 2.29 Å, 4 Ba at 2.73–2.92 Å
   O: 2 Co at 1.99 Å, 2 Y at 2.41 Å, 2 Ba at 2.88 Å
   O: 2 Co at 1.98 Å, 2 Y at 2.43 Å, 2 Ba at 2.87 Å


LiTl2YCl6 polymorphs (±1.5 kcal/mol)

A) P-1, 259.8 Å³ per formula unit, relative energy 0.0 kcal/mol; a = 7.193 Å, b = 7.205 Å, c = 10.031 Å, α = 89.9 °, β = 89.9 °, γ = 87.9 °
   Li: 6 Cl at 2.50–2.60 Å
   Y: 6 Cl at 2.60 Å
   Tl: 6 to 7 Cl at 3.17–3.57 Å
   Cl: 1 Li at 2.50–2.60 Å, 1 Y at 2.60 Å, 2 to 3 Tl at 3.17–3.57 Å

B) Fm-3m, 261.3 Å³ per formula unit, relative energy 3.0 kcal/mol; a = 10.149 Å
   Li: 6 Cl at 2.48 Å
   Y: 6 Cl at 2.59 Å
   Cl: 1 Li at 2.48 Å, 1 Y at 2.59 Å


LYTl2 (Fm-3m), L = Ce, Pr, Pm, Er and Lu (±0.05 eV per atom)

compound,a (Å),L–Tl distance (Å),formation energy (eV per formula unit)
CeYTl2,7.619,3.30,-2.17
PrYTl2,7.595,3.29,-2.25
PmYTl2,7.557,3.27,-2.22
ErYTl2,7.462,3.23,-2.06
LuYTl2,7.414,3.21,-2.00


Tl2Ba2Zn2Mn3O10 polymorphs (±12 kJ/mol)

A) Cm, 266.6 Å³ per formula unit, energy above the lowest 24.2 kJ/mol; a = 38.474 Å, b = 3.919 Å, c = 3.536 Å, β = 91.0 °
   Ba: 7 to 9 O at 2.70–3.51 Å
   Mn: 5 O at 1.87–2.36 Å
   Tl: 5 to 6 O at 2.05–2.91 Å
   Zn: 5 O at 1.97–2.20 Å
   O: 0 to 3 Mn at 1.87–2.36 Å, 0 to 2 Zn at 1.97–2.20 Å, 0 to 4 Ba at 2.70–3.51 Å, 0 to 5 Tl at 2.05–2.91 Å

B) P1, 261.8 Å³ per formula unit, energy above the lowest 0.0 kJ/mol; a = 3.474 Å, b = 3.867 Å, c = 19.573 Å, α = 84.7 °, β = 89.1 °, γ = 90.0 °
   Ba: 7 to 8 O at 2.67–3.51 Å
   Mn: 5 O at 1.84–2.37 Å
   Tl: 5 to 6 O at 2.05–2.90 Å
   Zn: 4 to 5 O at 1.99–2.18 Å
   O: 0 to 3 Mn at 1.84–2.37 Å, 0 to 2 Zn at 1.99–2.18 Å, 0 to 4 Ba at 2.67–3.51 Å, 0 to 5 Tl at 2.05–2.90 Å


Ca2ZnTl polymorphs (±0.6 kcal/mol)

a) P4/mmm, 105.4 Å³ per formula unit, energy above the lowest 0.4 kcal/mol
   Ca: 4 Tl at 3.25 Å, 4 Zn at 3.25 Å, 6 Ca at 3.73–3.76 Å
   Tl: 8 Ca at 3.25 Å
   Zn: 8 Ca at 3.25 Å
b) Fm-3m, 105.5 Å³ per formula unit, energy above the lowest 0.0 kcal/mol
   Ca: 4 Zn at 3.25 Å, 4 Tl at 3.25 Å, 6 Ca at 3.75 Å
   Tl: 8 Ca at 3.25 Å
   Zn: 8 Ca at 3.25 Å


ZnTl3 polymorphs

A) Pm-3m, 99.2 Å³ per formula unit, relative energy 0.0 kcal/mol; a = 4.629 Å
   Tl (0.500, 0.000, 0.500): 8 Tl at 3.27 Å, 4 Zn at 3.27 Å
   Zn (0.000, 0.000, 0.000): 12 Tl at 3.27 Å

B) Fm-3m, 100.2 Å³ per formula unit, relative energy 0.8 kcal/mol; a = 7.374 Å
   Tl (0.000, 0.000, 0.000): 8 Tl at 3.19 Å
   Tl (0.750, 0.750, 0.750): 4 Zn at 3.19 Å, 4 Tl at 3.19 Å
   Zn (0.000, 0.000, 0.500): 8 Tl at 3.19 Å

C) I4/mmm, 99.3 Å³ per formula unit, relative energy 0.0 kcal/mol; a = 4.575 Å, c = 9.485 Å
   Tl (0.000, 0.500, 0.250): 8 Tl at 3.24–3.29 Å, 4 Zn at 3.29 Å
   Tl (0.000, 0.000, 0.500): 4 Zn at 3.24 Å, 8 Tl at 3.29 Å
   Zn (0.000, 0.000, 0.000): 12 Tl at 3.24–3.29 Å


J2ZnTl (Fm-3m), J = Sc, Y and La (±0.05 eV/atom)

- Sc2ZnTl: a 6.906 Å, energy of formation -0.375 eV/atom
- Y2ZnTl: a 7.321 Å, energy of formation -0.463 eV/atom
- La2ZnTl: a 7.712 Å, energy of formation -0.436 eV/atom